# Ce3Si2S8J (C2/c), J = Cl, Br and I (calculated, from a machine-learned potential, ±0.03 eV per atom)

compound	a (Å)	b (Å)	c (Å)	β (°)	J–Ce distance (Å)	formation energy from the elements (eV per formula unit)
Ce3Si2S8Cl	15.440	7.688	10.915	96.7	2.92	-25.56
Ce3Si2S8Br	15.588	7.735	10.872	97.3	3.09	-25.13
Ce3Si2S8I	15.852	7.818	10.811	97.9	3.27	-24.56

---

# Crystal structures (±0.05 eV per atom)

### Ce4Si3S12
Space group R3c (No. 161), 114 atoms in the conventional cell
Cell: a = 19.086 Å, c = 7.949 Å
Ce ×18 at 0.8972 0.5613 0.1307
Ce ×6 at 0.0000 0.0000 0.0004
Si ×18 at 0.1333 0.4804 0.5138
S ×18 at 0.8672 0.4506 0.8316
S ×18 at 0.0644 0.3982 0.3220
S ×18 at 0.1076 0.2861 0.0008
S ×18 at 0.0595 0.1255 0.7498
Volume 418.0 Å³ per formula unit, formation energy -32.60 eV per formula unit

---

### YNiGa4
Space group Cmcm (No. 63), 24 atoms in the conventional cell
Cell: a = 4.055 Å, b = 15.228 Å, c = 6.496 Å
Y ×4 at 0.0000 0.6180 0.2500
Ga ×4 at 0.0000 0.0000 0.5000
Ga ×4 at 0.5000 0.9285 0.2500
Ga ×8 at 0.0000 0.8139 0.4493
Ni ×4 at 0.5000 0.7761 0.2500
Volume 100.3 Å³ per formula unit, formation energy -3.66 eV per formula unit

---

### HPTeO5
Space group P1 (No. 1), 16 atoms in the conventional cell
Cell: a = 5.196 Å, b = 6.771 Å, c = 7.140 Å, α = 94.92 °, β = 90.97 °, γ = 108.43 °
Te ×1 at 0.9070 0.6227 0.8848
Te ×1 at 0.0292 0.0237 0.0456
P ×1 at 0.3828 0.9032 0.3738
P ×1 at 0.6328 0.0572 0.6576
H ×1 at 0.6449 0.6186 0.2788
H ×1 at 0.3274 0.3460 0.7183
O ×1 at 0.2188 0.4371 0.6926
O ×1 at 0.3980 0.7226 0.2524
O ×1 at 0.7680 0.4579 0.0946
O ×1 at 0.3432 0.8751 0.5958
O ×1 at 0.1887 0.0141 0.3121
O ×1 at 0.8325 0.9673 0.7393
O ×1 at 0.6747 0.0784 0.4354
O ×1 at 0.2482 0.5547 0.8817
O ×1 at 0.5907 0.2414 0.7621
O ×1 at 0.8131 0.5799 0.2752
Volume 118.6 Å³ per formula unit, formation energy -9.51 eV per formula unit

---

### Ca2CuS2Cl2
Space group Cm (No. 8), 14 atoms in the conventional cell
Cell: a = 8.042 Å, b = 8.067 Å, c = 5.378 Å, β = 91.41 °
Ca ×4 at 0.2578 0.7471 0.4850
Cu ×2 at 0.4213 0.0000 0.0918
S ×2 at 0.0100 0.0000 0.4809
S ×2 at 0.5101 0.0000 0.4911
Cl ×4 at 0.2729 0.7566 0.9833
Volume 174.4 Å³ per formula unit, formation energy -11.21 eV per formula unit

---

# CeR2Si2 (I4/mmm), R = Fe, Ru and Os (±0.05 eV/atom)

- CeFe2Si2: a 4.014 Å, c 9.591 Å, volume per formula unit 77.3 Å³, energy of formation −0.642 eV/atom
- CeRu2Si2: a 4.192 Å, c 9.676 Å, volume per formula unit 85.0 Å³, energy of formation −0.914 eV/atom
- CeOs2Si2: a 4.173 Å, c 9.772 Å, volume per formula unit 85.1 Å³, energy of formation −0.720 eV/atom

---

# Crystal structures (±0.05 eV per atom)

Ce2Si3
Space group Imm2 (No. 44), 10 atoms in the conventional cell
Cell: a = 3.954 Å, b = 4.172 Å, c = 13.959 Å
Ce ×2 at 0.5000 0.5000 0.3733
Ce ×2 at 0.0000 0.5000 0.1239
Si ×2 at 0.5000 0.0000 0.0369
Si ×2 at 0.0000 0.0000 0.2983
Si ×2 at 0.5000 0.0000 0.2037
Volume 115.1 Å³ per formula unit, formation energy -3.40 eV per formula unit

NbSe2Cl2
Space group P-1 (No. 2), 10 atoms in the conventional cell
Cell: a = 6.319 Å, b = 6.505 Å, c = 7.214 Å, α = 67.08 °, β = 68.72 °, γ = 60.99 °
Nb ×2 at 0.8710 0.2594 0.0000
Se ×2 at 0.9162 0.8964 0.3339
Se ×2 at 0.7317 0.0454 0.8549
Cl ×2 at 0.8401 0.5135 0.2178
Cl ×2 at 0.4225 0.3533 0.2188
Volume 116.6 Å³ per formula unit, formation energy -5.52 eV per formula unit

ErH18B3C2S
Space group P2_1/c (No. 14), 100 atoms in the conventional cell
Cell: a = 5.392 Å, b = 21.470 Å, c = 7.920 Å, β = 99.87 °
Er ×4 at 0.1755 0.3377 0.1172
B ×4 at 0.6586 0.1647 0.5614
B ×4 at 0.2992 0.0786 0.8209
B ×4 at 0.8308 0.7541 0.1242
H ×4 at 0.7765 0.1922 0.4659
H ×4 at 0.7904 0.1313 0.6641
H ×4 at 0.5635 0.2043 0.6407
H ×4 at 0.5000 0.1314 0.4758
H ×4 at 0.3604 0.0363 0.9168
H ×4 at 0.4582 0.1201 0.8300
H ×4 at 0.2606 0.0617 0.6693
H ×4 at 0.1038 0.1044 0.8441
H ×4 at 0.6363 0.7740 0.1625
H ×4 at 0.8394 0.6983 0.1541
H ×4 at 0.8301 0.7656 0.9728
H ×4 at 0.0198 0.7774 0.2073
H ×4 at 0.3150 0.0015 0.4025
H ×4 at 0.3613 0.0578 0.2447
H ×4 at 0.1407 0.9958 0.1917
H ×4 at 0.7037 0.1425 0.1847
H ×4 at 0.7672 0.0752 0.0685
H ×4 at 0.9951 0.1363 0.1095
C ×4 at 0.2250 0.0279 0.2916
C ×4 at 0.8497 0.1105 0.1594
S ×4 at 0.9779 0.0731 0.3585
Volume 225.8 Å³ per formula unit, formation energy -6.68 eV per formula unit

ZnH4Br2O2
Space group Immm (No. 71), 54 atoms in the conventional cell
Cell: a = 7.632 Å, b = 10.164 Å, c = 10.687 Å
Zn ×4 at 0.0000 0.5000 0.3487
Zn ×2 at 0.5000 0.5000 0.0000
H ×16 at 0.2631 0.1584 0.4280
H ×8 at 0.5000 0.5779 0.7535
Br ×4 at 0.2429 0.5000 0.5000
Br ×8 at 0.0000 0.3113 0.2159
O ×8 at 0.1872 0.1476 0.5000
O ×4 at 0.5000 0.5000 0.8054
Volume 138.2 Å³ per formula unit, formation energy -10.03 eV per formula unit